## Crystal structures (calculated, from a machine-learned potential, ±0.03 eV per atom)

Li9Co5Mn2O16
Space group Cm (No. 8), 64 atoms in the conventional cell
Cell: a = 9.724 Å, b = 11.223 Å, c = 4.946 Å, β = 109.07 °
Li ×4 at 0.1261 0.7451 0.4995
Li ×4 at 0.3664 0.6178 0.4964
Li ×2 at 0.6179 0.5000 0.4905
Li ×4 at 0.8805 0.3738 0.5045
Li ×2 at 0.1352 0.5000 0.5128
Li ×2 at 0.3673 0.5000 0.9970
Mn ×4 at 0.1217 0.8739 0.9994
Co ×4 at 0.8751 0.2486 0.9987
Co ×2 at 0.8760 0.5000 0.0012
Co ×4 at 0.1269 0.3762 0.0013
O ×4 at 0.0046 0.7523 0.7780
O ×4 at 0.2494 0.6319 0.7722
O ×2 at 0.5149 0.5000 0.7715
O ×4 at 0.7558 0.3746 0.7809
O ×2 at 0.0052 0.5000 0.7852
O ×4 at 0.2465 0.7510 0.2187
O ×4 at 0.0055 0.1318 0.2280
O ×2 at 0.7431 0.5000 0.2223
O ×4 at 0.9931 0.3756 0.2178
O ×2 at 0.2370 0.5000 0.2289
Volume 255.1 Å³ per formula unit, formation energy -61.01 eV per formula unit

---

Li9Co5Mn2O16
Space group P1 (No. 1), 32 atoms in the conventional cell
Cell: a = 4.861 Å, b = 5.686 Å, c = 9.548 Å, α = 99.40 °, β = 94.41 °, γ = 90.64 °
Li ×1 at 0.9002 0.8098 0.2742
Li ×1 at 0.1218 0.6983 0.7278
Li ×1 at 0.3798 0.5725 0.2681
Li ×1 at 0.8774 0.3089 0.2648
Li ×1 at 0.1164 0.1807 0.7279
Li ×1 at 0.3880 0.0473 0.2695
Li ×1 at 0.6004 0.9412 0.7290
Li ×1 at 0.6201 0.4378 0.7384
Li ×1 at 0.2510 0.8746 0.4997
Mn ×1 at 0.9989 0.0003 0.9993
Mn ×1 at 0.9995 0.5005 0.0003
Co ×1 at 0.4999 0.7493 0.0019
Co ×1 at 0.7508 0.6269 0.5006
Co ×1 at 0.2504 0.3745 0.4996
Co ×1 at 0.4986 0.2522 0.9981
Co ×1 at 0.7499 0.1224 0.5002
O ×1 at 0.6773 0.0344 0.1071
O ×1 at 0.9122 0.9072 0.6152
O ×1 at 0.1967 0.7582 0.1192
O ×1 at 0.6846 0.5290 0.1075
O ×1 at 0.9372 0.4055 0.6092
O ×1 at 0.1791 0.2813 0.1077
O ×1 at 0.4366 0.1714 0.6101
O ×1 at 0.4393 0.6378 0.6115
O ×1 at 0.0624 0.5774 0.3897
O ×1 at 0.3132 0.4723 0.8931
O ×1 at 0.5644 0.3441 0.3903
O ×1 at 0.0616 0.1105 0.3881
O ×1 at 0.3210 0.9670 0.8906
O ×1 at 0.5893 0.8423 0.3865
O ×1 at 0.8192 0.7186 0.8921
O ×1 at 0.8028 0.2458 0.8826
Volume 259.5 Å³ per formula unit, formation energy -59.48 eV per formula unit

---

Li9Co5Mn2O16
Space group P1 (No. 1), 32 atoms in the conventional cell
Cell: a = 2.828 Å, b = 5.045 Å, c = 18.879 Å, α = 84.15 °, β = 89.95 °, γ = 89.98 °
Li ×1 at 0.5009 0.5187 0.9980
Li ×1 at 0.9997 0.6130 0.1268
Li ×1 at 0.4990 0.7452 0.2391
Li ×1 at 0.9982 0.8886 0.3771
Li ×1 at 0.4969 0.0002 0.5079
Li ×1 at 0.0016 0.3487 0.8669
Li ×1 at 0.5011 0.2470 0.7549
Li ×1 at 0.0126 0.1148 0.6305
Li ×1 at 0.9982 0.7431 0.7449
Mn ×1 at 0.0007 0.0139 0.0001
Mn ×1 at 0.4980 0.3892 0.3774
Co ×1 at 0.4998 0.1234 0.1252
Co ×1 at 0.9990 0.2484 0.2505
Co ×1 at 0.9973 0.5042 0.5014
Co ×1 at 0.4938 0.6206 0.6257
Co ×1 at 0.5017 0.8359 0.8624
O ×1 at 0.5010 0.1881 0.9485
O ×1 at 0.0001 0.2845 0.0665
O ×1 at 0.4993 0.4094 0.1841
O ×1 at 0.9983 0.5620 0.3228
O ×1 at 0.4972 0.6659 0.4419
O ×1 at 0.0020 0.0486 0.8139
O ×1 at 0.5093 0.8973 0.6766
O ×1 at 0.9923 0.7746 0.5632
O ×1 at 0.5004 0.8492 0.0596
O ×1 at 0.9995 0.9489 0.1812
O ×1 at 0.4986 0.1037 0.3225
O ×1 at 0.9979 0.2277 0.4370
O ×1 at 0.4966 0.3452 0.5576
O ×1 at 0.0012 0.7382 0.9431
O ×1 at 0.5017 0.5527 0.8161
O ×1 at 0.0063 0.4490 0.6768
Volume 268.0 Å³ per formula unit, formation energy -58.37 eV per formula unit

---

Li9Co5Mn2O16
Space group Cm (No. 8), 64 atoms in the conventional cell
Cell: a = 19.052 Å, b = 5.629 Å, c = 4.851 Å, β = 99.80 °
Li ×4 at 0.8832 0.2645 0.7563
Li ×4 at 0.6167 0.2401 0.2434
Li ×2 at 0.8847 0.5000 0.2406
Li ×2 at 0.6205 0.5000 0.7494
Li ×2 at 0.8806 0.0000 0.2509
Li ×2 at 0.6141 0.0000 0.7596
Li ×2 at 0.5000 0.0000 0.0002
Mn ×2 at 0.9999 0.0000 0.9993
Mn ×2 at 0.7498 0.0000 0.5011
Co ×2 at 0.7504 0.5000 0.5001
Co ×4 at 0.7500 0.2512 0.0004
Co ×4 at 1.0000 0.7465 0.4995
O ×4 at 0.9428 0.2363 0.1315
O ×4 at 0.6961 0.2504 0.6293
O ×2 at 0.9428 0.5000 0.6068
O ×2 at 0.6973 0.5000 0.1319
O ×2 at 0.9441 0.0000 0.6333
O ×2 at 0.6951 0.0000 0.1324
O ×4 at 0.8041 0.2471 0.3713
O ×4 at 0.5572 0.2639 0.8676
O ×2 at 0.8039 0.5000 0.8711
O ×2 at 0.5557 0.5000 0.3658
O ×2 at 0.8038 0.0000 0.8663
O ×2 at 0.5572 0.0000 0.3923
Volume 256.3 Å³ per formula unit, formation energy -60.86 eV per formula unit

---

Li9Co5Mn2O16
Space group P1 (No. 1), 32 atoms in the conventional cell
Cell: a = 2.823 Å, b = 4.875 Å, c = 18.876 Å, α = 94.33 °, β = 90.16 °, γ = 90.04 °
Li ×1 at 0.9969 0.3600 0.1419
Li ×1 at 0.5017 0.6236 0.3647
Li ×1 at 0.9973 0.8790 0.6288
Li ×1 at 0.5031 0.1211 0.8713
Li ×1 at 0.4975 0.8730 0.1365
Li ×1 at 0.0023 0.1405 0.3565
Li ×1 at 0.4973 0.3837 0.6277
Li ×1 at 0.0032 0.6168 0.8724
Li ×1 at 0.4996 0.2491 0.2496
Mn ×1 at 0.0055 0.9908 0.9993
Mn ×1 at 0.4947 0.0108 0.5009
Co ×1 at 0.9947 0.5101 0.5020
Co ×1 at 0.5002 0.7501 0.7501
Co ×1 at 0.5055 0.4906 0.9979
Co ×1 at 0.9997 0.7491 0.2501
Co ×1 at 0.0002 0.2500 0.7499
O ×1 at 0.5066 0.1760 0.0530
O ×1 at 0.0004 0.4666 0.3090
O ×1 at 0.4958 0.6945 0.5572
O ×1 at 0.0014 0.9325 0.8040
O ×1 at 0.0067 0.6722 0.0505
O ×1 at 0.5006 0.9233 0.3058
O ×1 at 0.9957 0.1945 0.5585
O ×1 at 0.5014 0.4320 0.8040
O ×1 at 0.4987 0.5753 0.1945
O ×1 at 0.9936 0.8269 0.4480
O ×1 at 0.4991 0.0676 0.6960
O ×1 at 0.0045 0.3057 0.9427
O ×1 at 0.9989 0.0321 0.1910
O ×1 at 0.4935 0.3279 0.4489
O ×1 at 0.9991 0.5681 0.6960
O ×1 at 0.5045 0.8066 0.9414
Volume 259.0 Å³ per formula unit, formation energy -58.58 eV per formula unit

---

Li7CoMn4O12
Space group C2/m (No. 12), 48 atoms in the conventional cell
Cell: a = 9.563 Å, b = 2.812 Å, c = 15.241 Å, β = 97.76 °
Li ×2 at 0.0000 0.5000 0.5000
Li ×4 at 0.2301 0.5000 0.7361
Li ×4 at 0.2520 0.0000 0.9257
Li ×4 at 0.2617 0.5000 0.4269
Mn ×4 at 0.4786 0.5000 0.6550
Mn ×4 at 0.4955 0.0000 0.8332
Co ×2 at 0.5000 0.5000 0.0000
O ×4 at 0.0970 0.5000 0.6265
O ×4 at 0.0983 0.0000 0.7838
O ×4 at 0.1150 0.5000 0.9625
O ×4 at 0.1097 0.0000 0.1178
O ×4 at 0.1301 0.5000 0.2985
O ×4 at 0.1253 0.0000 0.4498
Volume 203.0 Å³ per formula unit, formation energy -50.14 eV per formula unit

---

Li7Co3Mn2O12
Space group P1 (No. 1), 24 atoms in the conventional cell
Cell: a = 2.834 Å, b = 5.746 Å, c = 12.377 Å, α = 77.44 °, β = 89.51 °, γ = 88.74 °
Li ×1 at 0.0042 0.4947 0.0077
Li ×1 at 0.5056 0.3381 0.8254
Li ×1 at 0.4965 0.6592 0.1770
Li ×1 at 0.9993 0.8117 0.3494
Li ×1 at 0.4931 0.9898 0.4970
Li ×1 at 0.0020 0.1992 0.6438
Li ×1 at 0.5037 0.5118 0.4980
Mn ×1 at 0.0021 0.0020 0.0043
Mn ×1 at 0.4819 0.8306 0.8296
Co ×1 at 0.9936 0.6651 0.6608
Co ×1 at 0.0048 0.3317 0.3387
Co ×1 at 0.5169 0.1689 0.1698
O ×1 at 0.5450 0.2422 0.0065
O ×1 at 0.9773 0.0558 0.8368
O ×1 at 0.0070 0.3885 0.1757
O ×1 at 0.4947 0.5529 0.3333
O ×1 at 0.9969 0.7474 0.5107
O ×1 at 0.4845 0.8945 0.6758
O ×1 at 0.4589 0.7602 0.9911
O ×1 at 0.9921 0.6084 0.8283
O ×1 at 0.0241 0.9418 0.1640
O ×1 at 0.5145 0.1101 0.3250
O ×1 at 0.9998 0.2520 0.4849
O ×1 at 0.5014 0.4436 0.6664
Volume 196.7 Å³ per formula unit, formation energy -44.64 eV per formula unit

---

Li6CoMn3O10
Space group Cm (No. 8), 40 atoms in the conventional cell
Cell: a = 21.083 Å, b = 2.809 Å, c = 5.715 Å, β = 97.48 °
Li ×2 at 0.4906 0.5000 0.5001
Li ×2 at 0.1040 0.5000 0.3058
Li ×2 at 0.3879 0.0000 0.6725
Li ×2 at 0.3026 0.5000 0.9136
Li ×2 at 0.2208 0.0000 0.1163
Li ×2 at 0.3044 0.5000 0.3838
Mn ×2 at 0.4932 0.5000 0.9985
Mn ×2 at 0.2091 0.0000 0.6019
Mn ×2 at 0.1010 0.5000 0.8029
Co ×2 at 0.3969 0.0000 0.2037
O ×2 at 0.4955 0.0000 0.2267
O ×2 at 0.0890 0.0000 0.0284
O ×2 at 0.3995 0.5000 0.4260
O ×2 at 0.2922 0.0000 0.6432
O ×2 at 0.2022 0.5000 0.8322
O ×2 at 0.4943 0.0000 0.7736
O ×2 at 0.1043 0.0000 0.5759
O ×2 at 0.4048 0.5000 0.9707
O ×2 at 0.3092 0.0000 0.1495
O ×2 at 0.1998 0.5000 0.3748
Volume 167.8 Å³ per formula unit, formation energy -40.58 eV per formula unit